## Crystal structures (computed, ±1.5 kcal/mol per atom)

### Lu3TaO7
Space group Pnma (No. 62), 44 atoms in the conventional cell
Cell: a = 7.259 Å, b = 10.323 Å, c = 7.383 Å
Lu ×4; neighbours 6 O at 2.26–2.33 Å
Lu ×8; neighbours 7 O at 2.19–2.52 Å
Ta ×4; neighbours 6 O at 1.91–2.02 Å
O ×8; neighbours 1 Ta at 2.02 Å, 3 Lu at 2.22–2.36 Å
O ×8; neighbours 1 Ta at 1.91 Å, 2 Lu at 2.20–2.34 Å
O ×4; neighbours 2 Ta at 1.92–1.97 Å, 2 Lu at 2.52 Å
O ×8; neighbours 4 Lu at 2.19–2.33 Å
Volume 138.3 Å³ per formula unit, formation energy -946 kcal/mol

---

### PuIn3
Space group Pm-3m (No. 221), 4 atoms in the conventional cell
Cell: a = 4.582 Å
Pu ×1; neighbours 12 In at 3.24 Å, 6 Pu at 4.58 Å
In ×3; neighbours 8 In at 3.24 Å, 4 Pu at 3.24 Å
Volume 96.2 Å³ per formula unit, formation energy -41 kcal/mol

---

### Li2Mn2FeO6
Space group P1 (No. 1), 22 atoms in the conventional cell
Cell: a = 4.982 Å, b = 4.986 Å, c = 10.152 Å, α = 76.69 °, β = 89.09 °, γ = 61.92 °
Li ×1; neighbours 5 O at 1.99–2.18 Å
Li ×1; neighbours 6 O at 2.03–2.36 Å
Li ×1; neighbours 5 O at 1.95–2.21 Å
Li ×1; neighbours 6 O at 2.01–2.25 Å
Mn ×1; neighbours 6 O at 1.84–1.94 Å
Mn ×1; neighbours 6 O at 1.88–1.94 Å
Mn ×1; neighbours 6 O at 1.89–2.18 Å
Mn ×1; neighbours 6 O at 1.91–2.15 Å
Fe ×1; neighbours 6 O at 1.94–2.23 Å
Fe ×1; neighbours 6 O at 1.96–2.08 Å
O ×1; neighbours 2 Mn at 1.89–1.92 Å, 2 Li at 2.10–2.14 Å, 1 Fe at 2.23 Å
O ×1; neighbours 2 Mn at 1.93 Å, 2 Li at 2.03–2.17 Å, 1 Fe at 2.07 Å
O ×1; neighbours 2 Mn at 1.93 Å, 1 Fe at 2.00 Å, 2 Li at 2.13 Å
O ×1; neighbours 2 Mn at 1.93–1.96 Å, 1 Fe at 2.01 Å, 2 Li at 2.17–2.25 Å
O ×1; neighbours 2 Mn at 1.91–1.94 Å, 2 Li at 2.07–2.33 Å, 1 Fe at 2.08 Å
O ×1; neighbours 2 Mn at 1.87–2.15 Å, 1 Fe at 1.96 Å, 1 Li at 1.99 Å
O ×1; neighbours 2 Mn at 1.94 Å, 1 Fe at 1.95 Å, 2 Li at 2.25–2.36 Å
O ×1; neighbours 2 Mn at 1.89–1.95 Å, 2 Li at 2.03–2.21 Å, 1 Fe at 2.12 Å
O ×1; neighbours 2 Mn at 1.93–1.96 Å, 1 Fe at 1.99 Å, 1 Li at 2.07 Å
O ×1; neighbours 2 Mn at 1.90–2.18 Å, 1 Fe at 1.94 Å, 2 Li at 2.03–2.17 Å
O ×1; neighbours 2 Mn at 1.88–2.12 Å, 2 Li at 1.95–2.18 Å, 1 Fe at 2.00 Å
O ×1; neighbours 2 Mn at 1.84–2.14 Å, 2 Li at 2.01–2.08 Å, 1 Fe at 2.07 Å
Volume 107.6 Å³ per formula unit, formation energy -503 kcal/mol

---

### Ba2MgY2Fe4O10
Space group Cm (No. 8), 38 atoms in the conventional cell
Cell: a = 18.461 Å, b = 4.061 Å, c = 7.362 Å, β = 103.49 °
Ba ×2; neighbours 9 O at 2.77–3.13 Å
Ba ×2; neighbours 9 O at 2.68–3.52 Å
Y ×2; neighbours 6 O at 2.18–2.34 Å
Y ×2; neighbours 8 O at 2.28–2.65 Å
Mg ×2; neighbours 5 O at 1.99–2.15 Å
Fe ×2; neighbours 4 O at 1.90–2.07 Å
Fe ×2; neighbours 5 O at 1.93–2.16 Å
Fe ×2; neighbours 5 O at 1.90–2.09 Å
Fe ×2; neighbours 4 O at 1.91–2.08 Å
O ×2; neighbours 2 Fe at 1.90 Å, 2 Y at 2.49 Å
O ×2; neighbours 2 Fe at 1.93–2.00 Å, 2 Y at 2.37 Å, 2 Ba at 3.13 Å
O ×2; neighbours 2 Fe at 2.02–2.04 Å, 2 Mg at 2.04 Å, 2 Ba at 3.06–3.17 Å
O ×2; neighbours 2 Fe at 2.00–2.07 Å, 2 Y at 2.18 Å, 2 Ba at 3.52 Å
O ×2; neighbours 2 Fe at 2.08 Å, 1 Mg at 2.15 Å, 2 Y at 2.32–2.60 Å
O ×2; neighbours 2 Fe at 2.09 Å, 2 Y at 2.24–2.28 Å, 2 Ba at 2.81–3.15 Å
O ×2; neighbours 2 Fe at 2.07 Å, 1 Mg at 2.08 Å, 2 Y at 2.34–2.65 Å
O ×2; neighbours 2 Fe at 2.05 Å, 2 Y at 2.28–2.39 Å, 2 Ba at 2.78–2.94 Å
O ×2; neighbours 1 Fe at 1.90 Å, 4 Ba at 2.68–2.80 Å
O ×2; neighbours 1 Mg at 1.99 Å, 1 Fe at 2.16 Å, 4 Ba at 2.76 Å
Volume 268.4 Å³ per formula unit, formation energy -1090 kcal/mol

---

### Ni3La4MoO12
Space group P4/mmm (No. 123), 20 atoms in the conventional cell
Cell: a = 5.469 Å, c = 7.951 Å
La ×4; neighbours 12 O at 2.62–2.94 Å
Ni ×1; neighbours 6 O at 1.97–1.99 Å
Ni ×1; neighbours 6 O at 1.92–2.04 Å
Ni ×1; neighbours 6 O at 1.95–2.00 Å
Mo ×1; neighbours 6 O at 1.87–1.94 Å
O ×2; neighbours 2 Ni at 1.97–2.00 Å, 4 La at 2.74 Å
O ×2; neighbours 1 Mo at 1.94 Å, 1 Ni at 2.04 Å, 4 La at 2.75 Å
O ×4; neighbours 2 Ni at 1.92–1.95 Å, 4 La at 2.62 Å
O ×4; neighbours 1 Mo at 1.87 Å, 1 Ni at 1.99 Å, 4 La at 2.94 Å
Volume 237.8 Å³ per formula unit, formation energy -1215 kcal/mol

---

### LiPr2Al
Space group Fm-3m (No. 225), 16 atoms in the conventional cell
Cell: a = 7.463 Å
Li ×4; neighbours 8 Pr at 3.23 Å
Pr ×8; neighbours 4 Li at 3.23 Å, 4 Al at 3.23 Å, 6 Pr at 3.73 Å
Al ×4; neighbours 8 Pr at 3.23 Å
Volume 103.9 Å³ per formula unit, formation energy -19 kcal/mol

---

### KNaMnO2
Space group Cccm (No. 66), 40 atoms in the conventional cell
Cell: a = 9.308 Å, b = 9.549 Å, c = 6.954 Å
K ×4; neighbours 6 O at 2.95–3.20 Å
K ×4; neighbours 6 O at 2.81–2.88 Å
Na ×8; neighbours 4 O at 2.26–2.35 Å
Mn ×8; neighbours 4 O at 2.03–2.13 Å, 1 Mn at 2.68 Å
O ×8; neighbours 2 Mn at 2.03 Å, 2 Na at 2.35 Å, 3 K at 2.88–2.95 Å
O ×8; neighbours 2 Mn at 2.05–2.13 Å, 2 Na at 2.26 Å, 3 K at 2.81–3.20 Å
Volume 77.3 Å³ per formula unit, formation energy -196 kcal/mol

---

### Li2MnFeB2O6
Space group P1 (No. 1), 12 atoms in the conventional cell
Cell: a = 5.101 Å, b = 5.170 Å, c = 5.849 Å, α = 90.71 °, β = 113.82 °, γ = 119.45 °
Li ×1; neighbours 4 O at 1.89–2.02 Å
Li ×1; neighbours 4 O at 1.90–2.01 Å
Mn ×1; neighbours 5 O at 2.05–2.34 Å
Fe ×1; neighbours 5 O at 1.97–2.29 Å
B ×1; neighbours 3 O at 1.37–1.39 Å
B ×1; neighbours 3 O at 1.36–1.39 Å
O ×1; neighbours 1 B at 1.38 Å, 1 Li at 1.90 Å, 1 Mn at 2.05 Å, 1 Fe at 2.29 Å
O ×1; neighbours 1 B at 1.39 Å, 1 Li at 1.92 Å, 1 Mn at 2.09 Å, 1 Fe at 2.14 Å
O ×1; neighbours 1 B at 1.37 Å, 2 Li at 1.89–2.01 Å, 1 Mn at 2.07 Å
O ×1; neighbours 1 B at 1.36 Å, 2 Li at 1.90–2.02 Å, 1 Fe at 2.04 Å
O ×1; neighbours 1 B at 1.39 Å, 1 Li at 1.91 Å, 1 Fe at 2.06 Å, 1 Mn at 2.16 Å
O ×1; neighbours 1 B at 1.39 Å, 1 Li at 1.93 Å, 1 Fe at 1.97 Å, 1 Mn at 2.34 Å
Volume 118.5 Å³ per formula unit, formation energy -654 kcal/mol